# Relaxed crystal structure (calculated, machine-learned potential, ±5 kJ/mol per atom)

SmCuSb2
Space group P4/nmm (No. 129), 8 atoms in the conventional cell, origin choice 2
Cell: a = 4.274 Å, c = 9.943 Å
Sm ×2 at 0.7500 0.7500 0.7512; neighbours 9 Sb at 3.16–4.06 Å, 4 Cu at 3.29 Å, 4 Sm at 4.27 Å
Cu ×2 at 0.2500 0.7500 0.5000; neighbours 4 Sb at 2.65 Å, 4 Cu at 3.02 Å, 4 Sm at 3.29 Å
Sb ×2 at 0.2500 0.7500 0.0000; neighbours 4 Sb at 3.02 Å, 4 Sm at 3.27 Å
Sb ×2 at 0.7500 0.7500 0.3429; neighbours 4 Cu at 2.65 Å, 5 Sm at 3.16–4.06 Å
Volume 90.8 Å³ per formula unit, formation energy -322 kJ/mol
Same arrangement of atoms: SmCoSb2, UCuSb2, HoCuSb2, YCuSb2